Relaxed crystal structures (calculated, machine-learned potential, ±0.05 eV/atom)

Dy5Tl3
Space group P6_3/mcm (No. 193), 16 atoms in the conventional cell
Cell: a = 8.957 Å, c = 6.517 Å
Dy ×4 at 0.6667 0.3333 0.5000; neighbours 6 Tl at 3.19 Å, 8 Dy at 3.26–3.84 Å
Dy ×6 at 0.7601 0.7601 0.2500; neighbours 5 Tl at 3.11–3.55 Å, 10 Dy at 3.72–3.90 Å
Tl ×6 at 0.3984 0.3984 0.2500; neighbours 9 Dy at 3.11–3.55 Å
Volume 226.4 Å³ per formula unit, formation energy -0.480 eV/atom

DyTm3
Space group P6_3/mmc (No. 194), 8 atoms in the conventional cell
Cell: a = 7.036 Å, c = 5.587 Å
Dy ×2 at 0.3333 0.6667 0.7500; neighbours 12 Tm at 3.46–3.52 Å
Tm ×6 at 0.1663 0.3326 0.2500; neighbours 8 Tm at 3.45–3.53 Å, 4 Dy at 3.46–3.52 Å
Volume 119.8 Å³ per formula unit, formation energy -0.002 eV/atom

Dy3Tm
Space group Pm-3m (No. 221), 4 atoms in the conventional cell
Cell: a = 4.938 Å
Dy ×3 at 0.5000 0.0000 0.0000; neighbours 4 Tm at 3.49 Å, 8 Dy at 3.49 Å
Tm ×1 at 0.5000 0.5000 0.5000; neighbours 12 Dy at 3.49 Å
Volume 120.4 Å³ per formula unit, formation energy 0.025 eV/atom


Relaxed crystal structures (±6 kJ/mol per atom)

DyU3
Space group I4/mmm (No. 139), 8 atoms in the conventional cell
Cell: a = 4.561 Å, c = 9.146 Å
Dy ×2 at 0.0000 0.0000 0.0000; neighbours 14 U at 3.23–4.57 Å, 4 Dy at 4.56 Å
U ×4 at 0.5000 0.0000 0.7500; neighbours 14 U at 3.23–4.57 Å, 4 Dy at 3.23 Å
U ×2 at 0.0000 0.0000 0.5000; neighbours 6 Dy at 3.23–4.57 Å, 12 U at 3.23–4.56 Å
Volume 95.1 Å³ per formula unit, formation energy 128 kJ/mol
Same arrangement of atoms: PuPa3

---

Dy3V
Space group Fm-3m (No. 225), 16 atoms in the conventional cell
Cell: a = 7.488 Å
Dy ×8 at 0.7500 0.2500 0.2500; neighbours 10 Dy at 3.24–3.74 Å, 4 V at 3.24 Å
Dy ×4 at 0.0000 0.0000 0.0000; neighbours 8 Dy at 3.24 Å, 6 V at 3.74 Å
V ×4 at 0.5000 0.0000 0.0000; neighbours 14 Dy at 3.24–3.74 Å
Volume 104.9 Å³ per formula unit, formation energy 121 kJ/mol
Same arrangement of atoms: Ba3Nb, Na3Au, Pd3Sb, LiCd3